Mixtures of solids and their lowest-energy products at 0 K (computed)

OsBr4 + 2 Sr = Os + 2 SrBr2
Formation energies (kJ/mol): OsBr4 -60; Sr 0; Os 0; SrBr2 -710.
ΔE = 1×(0) + 2×(-710) − 1×(-60) − 2×(0) = -1360 ± 13 kJ/mol

K2Te + Na2Te = 2 KNaTe
Formation energies (kJ/mol): K2Te -343; Na2Te -321; KNaTe -344.
ΔE = 2×(-344) − 1×(-343) − 1×(-321) = -24 ± 17 kJ/mol

BBr3 + Ru: no products of lower energy found

---

Crystal structures of Os5C16O16 (±6 kcal/mol)

a) P-1, 597.7 Å³ per formula unit, relative energy 31.3 kcal/mol
   Os: 3 to 4 C at 1.88–1.98 Å, 2 to 4 Os at 2.67–3.14 Å
   C: 1 O at 1.13–1.15 Å, 1 Os at 1.88–1.98 Å
   O: 1 C at 1.13–1.15 Å
b) P3_121, 590.4 Å³ per formula unit, relative energy 0.0 kcal/mol
   Os: 3 to 4 C at 1.88–1.97 Å, 3 to 4 Os at 2.77–2.88 Å
   C: 1 O at 1.14 Å, 1 Os at 1.88–1.97 Å
   O: 1 C at 1.14 Å

---

Relaxed crystal structures (±0.05 eV per atom)

### OsC
Space group Imm2 (No. 44), 4 atoms in the conventional cell
Cell: a = 2.913 Å, b = 3.313 Å, c = 4.877 Å
Os ×2 at 0.5000 0.5000 0.6082; neighbours 4 C at 1.96–2.01 Å, 12 Os at 2.91–3.31 Å
C ×2 at 0.5000 0.0000 0.3918; neighbours 4 Os at 1.96–2.01 Å
Volume 23.5 Å³ per formula unit, formation energy 1.70 eV per formula unit

### C7F3
Space group P-1 (No. 2), 200 atoms in the conventional cell
Cell: a = 10.965 Å, b = 11.281 Å, c = 20.337 Å, α = 82.59 °, β = 77.43 °, γ = 65.74 °
C: neighbours 1 to 4 C at 1.35–1.55 Å, 0 to 3 F at 1.33 Å
F: neighbours 1 C at 1.33 Å
Volume 111.8 Å³ per formula unit, formation energy -4.82 eV per formula unit

### BiTaP4O14
Space group P2_1/c (No. 14), 40 atoms in the conventional cell
Cell: a = 8.562 Å, b = 8.400 Å, c = 8.418 Å, β = 91.14 °
Ta ×2 at 0.5000 0.0000 0.5000; neighbours 6 O at 1.92–1.96 Å
Bi ×2 at 0.0000 0.0000 0.0000; neighbours 6 O at 2.30–2.35 Å
P ×4 at 0.4116 0.3840 0.6133; neighbours 4 O at 1.48–1.57 Å
P ×4 at 0.1285 0.5876 0.1012; neighbours 4 O at 1.49–1.56 Å
O ×4 at 0.4758 0.2194 0.5753; neighbours 1 P at 1.52 Å, 1 Ta at 1.96 Å
O ×4 at 0.1037 0.7628 0.0884; neighbours 1 P at 1.49 Å, 1 Bi at 2.30 Å
O ×4 at 0.1319 0.5203 0.2654; neighbours 1 P at 1.49 Å, 1 Bi at 2.30 Å
O ×4 at 0.4694 0.4287 0.7801; neighbours 1 P at 1.53 Å, 1 Ta at 1.96 Å
O ×4 at 0.7597 0.8953 0.9085; neighbours 1 P at 1.48 Å, 1 Bi at 2.35 Å
O ×4 at 0.2797 0.5377 0.0157; neighbours 1 P at 1.55 Å, 1 Ta at 1.92 Å
O ×2 at 0.5000 0.5000 0.5000; neighbours 2 P at 1.57 Å
O ×2 at 0.0000 0.5000 0.0000; neighbours 2 P at 1.56 Å
Volume 302.6 Å³ per formula unit, formation energy -48.37 eV per formula unit

### MnH15C3PNCl3O3
Space group P2_1 (No. 4), 54 atoms in the conventional cell
Cell: a = 6.283 Å, b = 10.598 Å, c = 8.471 Å, β = 99.05 °
Mn ×2 at 0.9939 0.5010 0.1328; neighbours 3 O at 2.15–2.22 Å, 3 Cl at 2.50–2.57 Å
P ×2 at 0.7202 0.5026 0.7483; neighbours 1 O at 1.51 Å, 3 C at 1.77–1.82 Å
H ×2 at 0.9720 0.3653 0.5198; neighbours 1 N at 1.03 Å
H ×2 at 0.8716 0.2212 0.5473; neighbours 1 N at 1.03 Å
H ×2 at 0.9974 0.2988 0.7011; neighbours 1 N at 1.03 Å
H ×2 at 0.3646 0.6468 0.1251; neighbours 1 O at 0.97 Å
H ×2 at 0.1950 0.7065 0.9959; neighbours 1 O at 0.97 Å
H ×2 at 0.3958 0.3672 0.1531; neighbours 1 O at 0.97 Å
H ×2 at 0.2398 0.3090 0.0122; neighbours 1 O at 0.97 Å
H ×2 at 0.7835 0.7179 0.6904; neighbours 1 C at 1.09 Å
H ×2 at 0.6051 0.6412 0.5329; neighbours 1 C at 1.09 Å
H ×2 at 0.8862 0.6114 0.5570; neighbours 1 C at 1.09 Å
H ×2 at 0.4562 0.4438 0.9039; neighbours 1 C at 1.09 Å
H ×2 at 0.3381 0.5137 0.7187; neighbours 1 C at 1.09 Å
H ×2 at 0.4678 0.6099 0.8762; neighbours 1 C at 1.09 Å
H ×2 at 0.5979 0.2929 0.6743; neighbours 1 C at 1.09 Å
H ×2 at 0.5936 0.3893 0.5023; neighbours 1 C at 1.09 Å
C ×2 at 0.6852 0.3646 0.6183; neighbours 2 H at 1.09 Å, 1 N at 1.48 Å, 1 P at 1.82 Å
C ×2 at 0.7519 0.6320 0.6200; neighbours 3 H at 1.09 Å, 1 P at 1.78 Å
C ×2 at 0.4704 0.5185 0.8184; neighbours 3 H at 1.09 Å, 1 P at 1.77 Å
N ×2 at 0.8954 0.3106 0.5945; neighbours 3 H at 1.03 Å, 1 C at 1.48 Å
Cl ×2 at 0.7484 0.3315 0.2047; neighbours 1 Mn at 2.50 Å
Cl ×2 at 0.1886 0.5118 0.4215; neighbours 1 Mn at 2.56 Å
Cl ×2 at 0.7229 0.6747 0.1742; neighbours 1 Mn at 2.57 Å
O ×2 at 0.9103 0.4827 0.8781; neighbours 1 P at 1.51 Å, 1 Mn at 2.15 Å
O ×2 at 0.2102 0.6603 0.0964; neighbours 2 H at 0.97 Å, 1 Mn at 2.22 Å
O ×2 at 0.2443 0.3621 0.1065; neighbours 2 H at 0.97 Å, 1 Mn at 2.19 Å
Volume 278.5 Å³ per formula unit, formation energy -20.78 eV per formula unit

### CaMn3O6
Space group Cm (No. 8), 20 atoms in the conventional cell
Cell: a = 13.407 Å, b = 2.882 Å, c = 5.693 Å, β = 91.32 °
Ca ×2 at 0.7065 0.5000 0.9201; neighbours 7 O at 2.15–2.67 Å
Mn ×2 at 0.9790 0.0000 0.0529; neighbours 5 O at 1.90–2.05 Å
Mn ×2 at 0.6596 0.0000 0.4262; neighbours 6 O at 1.88–2.02 Å
Mn ×2 at 0.8599 0.5000 0.5312; neighbours 6 O at 1.87–2.25 Å
O ×2 at 0.9059 0.5000 0.9144; neighbours 3 Mn at 1.90–2.25 Å, 1 Ca at 2.67 Å
O ×2 at 0.5801 0.0000 0.1210; neighbours 3 Mn at 2.01 Å, 2 Ca at 2.52 Å
O ×2 at 0.9202 0.0000 0.3824; neighbours 3 Mn at 1.87–2.05 Å
O ×2 at 0.6024 0.5000 0.5876; neighbours 2 Mn at 1.88 Å, 1 Ca at 2.33 Å
O ×2 at 0.7689 0.0000 0.6567; neighbours 3 Mn at 1.94–2.03 Å, 2 Ca at 2.25 Å
O ×2 at 0.7332 0.5000 0.2938; neighbours 3 Mn at 1.91–2.15 Å, 1 Ca at 2.15 Å
Volume 110.0 Å³ per formula unit, formation energy -21.49 eV per formula unit

### Na4LaGaSiP2O12
Space group P1 (No. 1), 126 atoms in the conventional cell
Cell: a = 8.978 Å, b = 9.003 Å, c = 22.012 Å, α = 89.01 °, β = 89.50 °, γ = 60.37 °
Na: neighbours 5 to 9 O at 2.18–3.05 Å
La: neighbours 7 to 9 O at 2.24–3.24 Å
Ga: neighbours 5 to 6 O at 1.79–2.23 Å
Si: neighbours 4 O at 1.60–1.66 Å
P: neighbours 4 O at 1.51–1.57 Å
O: neighbours 0 to 1 P at 1.51–1.57 Å, 0 to 1 Ga at 1.79–2.23 Å, 0 to 4 Na at 2.18–3.05 Å, 0 to 1 Si at 1.60–1.66 Å, 0 to 2 La at 2.24–3.24 Å
Volume 257.7 Å³ per formula unit, formation energy -57.60 eV per formula unit

---

QOs2CP in Cmcm (No. 63): Q = Ce, Pr, Nd and Tb (±5 kJ/mol per atom)

| compound | a (Å) | b (Å) | c (Å) | volume per formula unit (Å³) | energy of formation (kJ/mol) |
| --- | --- | --- | --- | --- | --- |
| CeOs2CP | 3.910 | 11.004 | 7.051 | 75.8 | -248 |
| PrOs2CP | 3.904 | 10.998 | 7.065 | 75.8 | -237 |
| NdOs2CP | 3.886 | 11.001 | 7.053 | 75.4 | -239 |
| TbOs2CP | 3.805 | 11.038 | 6.991 | 73.4 | -239 |

---

Crystal structures of OsC2 (±7 meV/atom)

1) P-6m2, 28.0 Å³ per formula unit, relative energy 30 meV/atom
   Os: 6 C at 2.08 Å, 6 Os at 2.85 Å
   C: 1 C at 1.44 Å, 3 Os at 2.08 Å
2) P6_3/mmc, 28.0 Å³ per formula unit, relative energy 0 meV/atom
   Os: 6 C at 2.08 Å, 6 Os at 2.85 Å
   C: 1 C at 1.43 Å, 3 Os at 2.08 Å

---

Crystal structures of Os3C8SO8 (±13 kJ/mol)

1) P2_1/c, 322.6 Å³ per formula unit, relative energy 0.0 kJ/mol
   Os: 2 to 3 C at 1.89–1.93 Å, 0 to 2 S at 2.29–2.47 Å, 0 to 1 Os at 2.69 Å
   C: 1 O at 1.14 Å, 1 Os at 1.89–1.93 Å
   S: 3 to 4 Os at 2.29–2.47 Å
   O: 1 C at 1.14 Å
2) P2_1/c, 315.9 Å³ per formula unit, relative energy 3.1 kJ/mol
   Os: 2 to 3 C at 1.86–1.93 Å, 1 S at 2.33–2.41 Å, 0 to 1 Os at 2.69 Å
   C: 1 O at 1.14–1.16 Å, 1 Os at 1.86–1.93 Å
   S: 3 Os at 2.33–2.41 Å
   O: 1 C at 1.14–1.16 Å